# Relaxed crystal structures (calculated, machine-learned potential, ±0.05 eV per atom)

### NaScInPS2O12
Space group P1 (No. 1), 108 atoms in the conventional cell
Cell: a = 8.714 Å, b = 8.715 Å, c = 22.413 Å, α = 89.99 °, β = 89.98 °, γ = 60.02 °
Na: neighbours 6 O at 2.33–2.69 Å
Sc: neighbours 6 O at 1.94–2.18 Å
In: neighbours 6 O at 2.01–2.22 Å
P: neighbours 4 O at 1.52–1.54 Å
S: neighbours 4 O at 1.46–1.47 Å
O: neighbours 0 to 1 P at 1.52–1.54 Å, 0 to 1 Sc at 1.94–2.18 Å, 0 to 1 S at 1.46–1.47 Å, 0 to 1 In at 2.01–2.22 Å, 0 to 1 Na at 2.33–2.69 Å
Volume 245.7 Å³ per formula unit, formation energy −41.50 eV per formula unit

---

### MgCu4Cl2O6
Space group Cm (No. 8), 26 atoms in the conventional cell
Cell: a = 10.716 Å, b = 6.107 Å, c = 5.535 Å, β = 118.71 °
Mg ×2 at 0.5105 0.5000 0.5059; neighbours 4 O at 2.20–2.23 Å, 2 Cl at 2.41 Å
Cu ×2 at 0.0093 0.5000 0.4990; neighbours 4 O at 1.85 Å
Cu ×4 at 0.7605 0.2505 0.9973; neighbours 4 O at 1.80–1.90 Å, 2 Cl at 2.64–2.69 Å
Cu ×2 at 0.5106 0.0000 0.0000; neighbours 4 O at 2.05 Å, 2 Cl at 2.55 Å
Cl ×2 at 0.7642 0.0000 0.4001; neighbours 1 Mg at 2.41 Å, 3 Cu at 2.55–2.69 Å
Cl ×2 at 0.7551 0.5000 0.6019; neighbours 1 Mg at 2.41 Å, 3 Cu at 2.56–2.64 Å
O ×4 at 0.5614 0.7905 0.7710; neighbours 3 Cu at 1.85–2.05 Å, 1 Mg at 2.20 Å
O ×2 at 0.8137 0.0000 0.8995; neighbours 2 Cu at 1.80 Å
O ×4 at 0.9588 0.7099 0.2280; neighbours 3 Cu at 1.85–2.05 Å, 1 Mg at 2.23 Å
O ×2 at 0.7106 0.5000 0.1010; neighbours 2 Cu at 1.80 Å
Volume 158.8 Å³ per formula unit, formation energy −10.28 eV per formula unit

---

### LuB2
Space group P6/mmm (No. 191), 3 atoms in the conventional cell
Cell: a = 3.233 Å, c = 3.691 Å
Lu ×1 at 0.0000 0.0000 0.0000; neighbours 12 B at 2.62 Å, 8 Lu at 3.23–3.69 Å
B ×2 at 0.6667 0.3333 0.5000; neighbours 3 B at 1.87 Å, 6 Lu at 2.62 Å
Volume 33.4 Å³ per formula unit, formation energy −2.28 eV per formula unit

---

### CsCeP4O12
Space group P2_1 (No. 4), 36 atoms in the conventional cell
Cell: a = 7.167 Å, b = 9.220 Å, c = 8.781 Å, β = 99.39 °
Cs ×2 at 0.8252 0.8003 0.3225; neighbours 11 O at 3.01–3.94 Å
Ce ×2 at 0.2979 0.4645 0.1968; neighbours 8 O at 2.39–2.56 Å
P ×2 at 0.8065 0.3916 0.2728; neighbours 4 O at 1.48–1.60 Å
P ×2 at 0.4394 0.0709 0.1279; neighbours 4 O at 1.48–1.61 Å
P ×2 at 0.5830 0.1918 0.4306; neighbours 4 O at 1.47–1.61 Å
P ×2 at 0.8551 0.3376 0.9557; neighbours 4 O at 1.48–1.59 Å
O ×2 at 0.5783 0.0174 0.0336; neighbours 1 P at 1.48 Å, 1 Ce at 2.39 Å, 1 Cs at 3.48 Å
O ×2 at 0.7076 0.4447 0.8583; neighbours 2 P at 1.59 Å
O ×2 at 0.7752 0.3068 0.1117; neighbours 2 P at 1.59 Å
O ×2 at 0.8464 0.2006 0.8678; neighbours 1 P at 1.48 Å, 1 Ce at 2.44 Å, 1 Cs at 3.23 Å
O ×2 at 0.9925 0.9355 0.6828; neighbours 1 P at 1.49 Å, 1 Ce at 2.50 Å, 2 Cs at 3.43–3.61 Å
O ×2 at 0.3453 0.2129 0.0937; neighbours 1 P at 1.48 Å, 1 Ce at 2.53 Å, 1 Cs at 3.75 Å
O ×2 at 0.4245 0.2975 0.4100; neighbours 1 P at 1.49 Å, 1 Ce at 2.48 Å, 1 Cs at 3.18 Å
O ×2 at 0.5441 0.0666 0.3042; neighbours 2 P at 1.59 Å, 1 Cs at 3.16 Å
O ×2 at 0.7723 0.2643 0.3879; neighbours 2 P at 1.59–1.61 Å, 1 Cs at 3.54 Å
O ×2 at 0.6552 0.5023 0.2665; neighbours 1 P at 1.48 Å, 1 Ce at 2.56 Å, 1 Cs at 3.01 Å
O ×2 at 0.6402 0.1214 0.5810; neighbours 1 P at 1.47 Å, 1 Ce at 2.41 Å, 1 Cs at 3.94 Å
O ×2 at 0.9612 0.9143 0.0105; neighbours 1 P at 1.48 Å, 1 Ce at 2.42 Å, 1 Cs at 3.23 Å
Volume 286.3 Å³ per formula unit, formation energy −50.12 eV per formula unit